Average voltages against Li, lowest structures at 0 K (calculated, ±0.17 V)

| composition without Li | step | Li per unit of it | voltage against Li metal (V) |
| --- | --- | --- | --- |
| Ti2V3O10 | Li4Ti2V3O10 to Li5Ti2V3O10 | 4 to 5 | 2.03 |
| Ti2V5O12 | Li4Ti2V5O12 to Li5Ti2V5O12 | 4 to 5 | 1.95 |
| Ti3P3O13 | Ti3P3O13 to LiTi3P3O13 | 0 to 1 | 2.90 |
| Ti3VO8 | Li2Ti3VO8 to Li4Ti3VO8 | 2 to 4 | 1.38 |
| Ti3VP6O24 | LiTi3VP6O24 to Li6Ti3VP6O24 | 1 to 6 | 3.13 |
| Ti4VO8 | Li2Ti4VO8 to Li3Ti4VO8 | 2 to 3 | 1.74 |


Average voltages against Li, lowest structures at 0 K (±0.18 V)

| composition without Li | step | Li per unit of it | voltage against Li metal (V) |
| --- | --- | --- | --- |
| Ti11O24 | Li4Ti11O24 to Li7Ti11O24 | 4 to 7 | 2.35 |
| Ti12NbO30 | Li7Ti12NbO30 to Li9Ti12NbO30 | 7 to 9 | 2.35 |
| UW2O10 | Li2UW2O10 to Li11U4W8O40 | 2 to 2.75 | 2.62 |
| VAsO5 | VAsO5 to LiVAsO5 | 0 to 1 | 3.93 |
| VCO5 | Li3V2C2O10 to Li2VCO5 | 1.5 to 2 | 3.57 |
| VC2O6 | Li2V3C6O18 to LiVC2O6 | 0.67 to 1 | 4.81 |


Average voltages against Li, lowest structures at 0 K (±0.14 V)

composition without Li: VHPO5, VHP2O8, VHP2O8, VO2
step: VHPO5 to LiVHPO5, LiVHP2O8 to Li2VHP2O8, Li2VHP2O8 to Li3VHP2O8, VO2 to LiVO2
Li per unit of it: 0 to 1, 1 to 2, 2 to 3, 0 to 1
voltage against Li metal (V): 3.94, 4.25, 1.78, 2.74


composition without Li,step,Li per unit of it,voltage against Li metal (V)
VO3,VO3 to LiVO3,0 to 1,4.10
VO3,LiVO3 to Li2VO3,1 to 2,2.87
VPO4,VPO4 to LiVPO4,0 to 1,2.36
VPO5,VPO5 to LiVPO5,0 to 1,4.05
VP2O7,VP2O7 to LiVP2O7,0 to 1,3.94
VP2O7,LiVP2O7 to Li2VP2O7,1 to 2,2.14
VP2O8,LiVP2O8 to Li2VP2O8,1 to 2,4.34
VP2O8,Li2VP2O8 to Li3VP2O8,2 to 3,3.46
VP3O9,VP3O9 to LiVP3O9,0 to 1,2.72


Average voltages against Li, lowest structures at 0 K (±0.17 V)

composition without Li: VP4O12, VP4O12, VP5O15, VSb3P6O24
step: VP4O12 to LiVP4O12, LiVP4O12 to Li2VP4O12, LiVP5O15 to Li2VP5O15, VSb3P6O24 to Li6VSb3P6O24
Li per unit of it: 0 to 1, 1 to 2, 1 to 2, 0 to 6
voltage against Li metal (V): 5.28, 2.59, 5.12, 3.26


Average voltages against Li, lowest structures at 0 K (±0.2 V)

V2P5O16: step V2P5O16 to LiV2P5O16; Li per unit of it 0 to 1; voltage against Li metal 4.11 V.